## Relaxed crystal structure (computed, machine-learned potential, ±0.7 kcal/mol per atom)

### YbBr2
Space group Pbcn (No. 60), 12 atoms in the conventional cell
Cell: a = 6.600 Å, b = 8.134 Å, c = 7.295 Å
Yb ×4 at 0.5000 0.3509 0.2500
Br ×8 at 0.7551 0.1068 0.0769
Volume 97.9 Å³ per formula unit, formation energy -155 kcal/mol